# Mg14FeAl polymorphs (calculated, ±2 kcal/mol)

A) P-6m2, 337.8 Å³ per formula unit, relative energy 0.4 kcal/mol
   Mg: 10 to 12 Mg at 3.02–3.21 Å, 0 to 2 Al at 3.10–3.12 Å, 0 to 2 Fe at 3.02–3.12 Å
   Al: 12 Mg at 3.10–3.12 Å
   Fe: 12 Mg at 3.02–3.12 Å

B) Amm2, 338.4 Å³ per formula unit, relative energy 0.0 kcal/mol
   Mg: 8 to 12 Mg at 3.02–3.24 Å, 0 to 2 Al at 2.97–3.18 Å, 0 to 2 Fe at 2.95–3.18 Å
   Al: 10 Mg at 2.97–3.18 Å, 2 Fe at 3.11 Å
   Fe: 10 Mg at 2.95–3.18 Å, 2 Al at 3.11 Å

---

# Mg14FeB polymorphs (±7 meV/atom)

1) P-6m2, 322.5 Å³ per formula unit, relative energy 72 meV/atom; a = 6.184 Å, c = 9.738 Å
   Mg: 10 to 12 Mg at 2.94–3.25 Å, 0 to 2 Fe at 3.02–3.09 Å
   Fe: 12 Mg at 3.02–3.09 Å

2) Pm, 330.8 Å³ per formula unit, relative energy 0 meV/atom; a = 6.141 Å, b = 8.918 Å, c = 6.212 Å, β = 103.5 °
   Mg: 9 to 11 Mg at 2.89–3.51 Å, 0 to 1 B at 2.46–2.55 Å, 0 to 2 Fe at 2.82–3.33 Å
   Fe: 12 Mg at 2.82–3.33 Å
   B: 8 Mg at 2.46–2.55 Å

---

# Mg14FeBO16 polymorphs (±20 kJ/mol)

1) Pmm2, 295.9 Å³ per formula unit, energy above the lowest 0.0 kJ/mol
   Mg: 6 O at 1.96–2.36 Å
   Fe: 4 O at 2.10 Å
   B: 3 O at 1.40–1.42 Å
   O: 0 to 2 Fe at 2.10 Å, 4 to 6 Mg at 1.96–2.36 Å, 0 to 1 B at 1.40–1.42 Å
2) Cm, 296.4 Å³ per formula unit, energy above the lowest 62.4 kJ/mol
   Mg: 6 O at 1.95–2.27 Å
   Fe: 6 O at 2.09–2.17 Å
   B: 3 O at 1.44–1.55 Å
   O: 4 to 6 Mg at 1.95–2.27 Å, 0 to 2 Fe at 2.09–2.17 Å, 0 to 1 B at 1.44–1.55 Å

---

# Mg14FeC polymorphs (±2 kcal/mol)

A) P1, 337.7 Å³ per formula unit, relative energy 4.4 kcal/mol
   Mg: 9 to 11 Mg at 2.87–3.45 Å, 0 to 2 Fe at 2.81–3.38 Å, 0 to 1 C at 2.17–2.20 Å
   Fe: 12 Mg at 2.81–3.38 Å
   C: 6 Mg at 2.17–2.20 Å
B) P1, 340.1 Å³ per formula unit, relative energy 0.0 kcal/mol
   Mg: 9 to 11 Mg at 2.94–3.51 Å, 0 to 2 Fe at 2.77–3.27 Å, 0 to 1 C at 2.15–2.20 Å
   Fe: 11 Mg at 2.77–3.27 Å
   C: 6 Mg at 2.15–2.20 Å